## Reaction energies between solids at 0 K (computed, machine-learned potential)

K2O + BeS → K2S + BeO   -87 ± 3 kcal/mol
6 CsCl + Y2S3 → 3 Cs2S + 2 YCl3   172 ± 9 kcal/mol
K2Se + Cs2S → K2S + Cs2Se   -1 ± 4 kcal/mol

2 Li3N + 3 CaTe ⟶ 3 Li2Te + Ca3N2   -0.19 ± 0.5 eV
3 Ag2S + 2 NdI3 ⟶ 6 AgI + Nd2S3   -2.74 ± 0.4 eV
2 Ga2O3 + Hf3N4 ⟶ 4 GaN + 3 HfO2   -5.24 ± 0.6 eV
K2Se + BaO ⟶ K2O + BaSe   1.15 ± 0.15 eV
3 CdSe + 2 LaN ⟶ Cd3N2 + La2Se3   1.01 ± 0.3 eV
2 LiF + MgS ⟶ Li2S + MgF2   0.02 ± 0.14 eV
2 LiI + BeO ⟶ Li2O + BeI2   3.56 ± 0.1 eV
2 GaN + Nd2S3 ⟶ Ga2S3 + 2 NdN   4.19 ± 0.3 eV